# Mixtures of solids and their lowest-energy products at 0 K (calculated, from a machine-learned potential)

Au2O3 + CeO2: no products of lower energy found

IrI3 + Ho ⟶ Ir + HoI3
Formation energies (eV): IrI3 -0.72; Ho 0.00; Ir 0.00; HoI3 -6.02.
ΔE = 1×(0.00) + 1×(-6.02) − 1×(-0.72) − 1×(0.00) = -5.30 ± 0.1 eV

Ag2S + La2S3 ⟶ 2 Ag + 2 LaS2
Formation energies (eV): Ag2S -0.31; La2S3 -12.45; Ag 0.00; LaS2 -6.44.
ΔE = 2×(0.00) + 2×(-6.44) − 1×(-0.31) − 1×(-12.45) = -0.12 ± 0.3 eV

Yb2Se3 + SrSe: no products of lower energy found

Rb2O + 3 MoO3 ⟶ Rb2Mo3O10
Formation energies (eV): Rb2O -3.358; MoO3 -7.804; Rb2Mo3O10 -31.917.
ΔE = 1×(-31.917) − 1×(-3.358) − 3×(-7.804) ≈ -5.15 ± 0.2 eV

5 Ce2Se3 + 4 HgSe ⟶ 4 Hg + Ce10Se19
Formation energies (eV): Ce2Se3 -11.25; HgSe -0.55; Hg 0.00; Ce10Se19 -58.63.
ΔE = 4×(0.00) + 1×(-58.63) − 5×(-11.25) − 4×(-0.55) = -0.18 ± 1.3 eV

2 HBr + 2 Na ⟶ H2 + 2 NaBr
Formation energies (eV): HBr -0.58; Na 0.00; H2 0.00; NaBr -3.68.
ΔE = 1×(0.00) + 2×(-3.68) − 2×(-0.58) − 2×(0.00) = -6.20 ± 0.3 eV

7 PtTe + MgTe ⟶ MgPt3 + 4 PtTe2
Formation energies (eV): PtTe -0.615; MgTe -2.151; MgPt3 -2.182; PtTe2 -1.181.
ΔE = 1×(-2.182) + 4×(-1.181) − 7×(-0.615) − 1×(-2.151) ≈ -0.45 ± 0.5 eV

* * *

# Solid-state reactions, energies at 0 K

Au2O3 + 5 N2O5 → 2 AuN5O14   -41 ± 30 kcal/mol
CdSe + 2 Dy2Se3 → CdDy4Se7   10 ± 8 kcal/mol
CoO + ZnO → ZnCoO2   4 ± 1.5 kcal/mol
SnF4 + LuF3 → LuSnF7   -19 ± 1.5 kcal/mol
5 Ta2O5 + 3 Rb2O → 2 Rb3Ta5O14   -283 ± 15 kcal/mol
5 Fe2O3 + 3 Nd2O3 → 2 Nd3Fe5O12   -61 ± 15 kcal/mol